## Crystal structures (computed, from a machine-learned potential, ±0.05 eV per atom)

### KAlSi3O9
Space group P3 (No. 143), 14 atoms in the conventional cell
Cell: a = 5.260 Å, c = 7.762 Å
K ×1 at 0.6667 0.3333 0.0140; neighbours 12 O at 2.72–3.41 Å
Al ×1 at 0.0000 0.0000 0.2859; neighbours 4 O at 1.71 Å
Si ×1 at 0.3333 0.6667 0.2836; neighbours 4 O at 1.60–1.66 Å
Si ×1 at 0.3333 0.6667 0.7032; neighbours 4 O at 1.59–1.63 Å
Si ×1 at 0.0000 0.0000 0.7072; neighbours 4 O at 1.56–1.64 Å
O ×1 at 0.0000 0.0000 0.5068; neighbours 1 Si at 1.56 Å, 1 Al at 1.71 Å
O ×1 at 0.3333 0.6667 0.4978; neighbours 2 Si at 1.59–1.66 Å
O ×1 at 0.6667 0.3333 0.5097
O ×3 at 0.0968 0.3476 0.2144; neighbours 1 Si at 1.60 Å, 1 Al at 1.73 Å, 2 K at 2.72–3.41 Å
O ×3 at 0.1715 0.3359 0.7827; neighbours 2 Si at 1.63 Å, 2 K at 3.17–3.20 Å
Volume 186.0 Å³ per formula unit, formation energy -38.85 eV per formula unit

---

### KAlSi3O8
Space group Cm (No. 8), 26 atoms in the conventional cell
Cell: a = 13.016 Å, b = 2.712 Å, c = 9.301 Å, β = 134.34 °
K ×2 at 0.5020 0.0000 0.0061; neighbours 12 O at 2.70–3.24 Å
Al ×2 at 0.3487 0.0000 0.1839; neighbours 6 O at 1.83–1.98 Å
Si ×2 at 0.6524 0.0000 0.8203; neighbours 6 O at 1.76–1.81 Å
Si ×2 at 0.6685 0.5000 0.5196; neighbours 6 O at 1.75–1.83 Å
Si ×2 at 0.3369 0.5000 0.4839; neighbours 6 O at 1.68–1.86 Å
O ×2 at 0.5501 0.0000 0.3869; neighbours 2 Si at 1.75 Å, 1 Al at 1.88 Å, 1 K at 3.14 Å
O ×2 at 0.4591 0.0000 0.6189; neighbours 3 Si at 1.78–1.80 Å, 1 K at 3.24 Å
O ×2 at 0.6638 0.5000 0.7029; neighbours 3 Si at 1.75–1.81 Å, 1 K at 3.16 Å
O ×2 at 0.3306 0.5000 0.2971; neighbours 1 Si at 1.68 Å, 2 Al at 1.83 Å, 1 K at 3.07 Å
O ×2 at 0.6414 0.5000 0.9317; neighbours 2 Si at 1.77 Å, 1 Al at 1.98 Å, 2 K at 2.71 Å
O ×2 at 0.3382 0.5000 0.0355; neighbours 1 Si at 1.76 Å, 2 Al at 1.87 Å, 2 K at 2.70 Å
O ×2 at 0.2077 0.0000 0.3685; neighbours 3 Si at 1.80–1.82 Å, 2 K at 2.78 Å
O ×2 at 0.8006 0.0000 0.6447; neighbours 3 Si at 1.83–1.86 Å, 2 K at 2.77 Å
Volume 117.4 Å³ per formula unit, formation energy -39.84 eV per formula unit

---

### K3Al3W4Si3O12
Space group P1 (No. 1), 50 atoms in the conventional cell
Cell: a = 9.118 Å, b = 9.177 Å, c = 9.632 Å, α = 88.92 °, β = 87.50 °, γ = 88.57 °
K ×1 at 0.9022 0.2313 0.6256; neighbours 6 O at 2.61–2.78 Å
K ×1 at 0.3132 0.6598 0.0285; neighbours 6 O at 2.78–3.08 Å
K ×1 at 0.4805 0.1441 0.1614; neighbours 6 O at 2.68–3.29 Å
K ×1 at 0.4348 0.2085 0.5784; neighbours 6 O at 2.60–2.83 Å
K ×1 at 0.9536 0.6728 0.6342; neighbours 6 O at 2.61–3.02 Å
K ×1 at 0.8404 0.7812 0.1524; neighbours 6 O at 2.73–3.02 Å
Al ×1 at 0.6508 0.7166 0.8562; neighbours 4 O at 1.72–1.79 Å
Al ×1 at 0.8970 0.4762 0.3517; neighbours 4 O at 1.73–1.83 Å
Al ×1 at 0.4030 0.4883 0.3526; neighbours 4 O at 1.74–1.77 Å
Al ×1 at 0.1690 0.9609 0.6017; neighbours 4 O at 1.72–1.80 Å
Al ×1 at 0.1278 0.9982 0.1119; neighbours 4 O at 1.76–1.86 Å
Al ×1 at 0.6355 0.2302 0.8503; neighbours 4 O at 1.72–1.80 Å
Si ×1 at 0.6395 0.4882 0.5989; neighbours 4 O at 1.60–1.66 Å
Si ×1 at 0.1577 0.2238 0.3783; neighbours 4 O at 1.60–1.67 Å
Si ×1 at 0.6496 0.4631 0.1077; neighbours 4 O at 1.60–1.67 Å
Si ×1 at 0.1498 0.7347 0.3437; neighbours 4 O at 1.61–1.66 Å
Si ×1 at 0.9000 0.9553 0.8430; neighbours 4 O at 1.59–1.66 Å
Si ×1 at 0.3937 0.9777 0.8625; neighbours 4 O at 1.59–1.67 Å
W ×1 at 0.5274 0.8409 0.5884; neighbours 2 W at 2.24–2.55 Å, 3 O at 2.24–2.76 Å
W ×1 at 0.1383 0.3175 0.0941; neighbours 1 O at 2.25 Å, 3 W at 2.34–2.65 Å
W ×1 at 0.7054 0.9783 0.4243; neighbours 3 W at 2.39–2.55 Å
W ×1 at 0.8384 0.1452 0.2758; neighbours 1 O at 2.23 Å, 2 W at 2.37–2.39 Å
W ×1 at 0.8908 0.1916 0.0359; neighbours 3 O at 2.17–2.27 Å, 3 W at 2.37–2.70 Å
W ×1 at 0.9669 0.4683 0.9752; neighbours 3 W at 2.30–2.70 Å, 1 O at 2.75 Å
W ×1 at 0.1508 0.3441 0.8518; neighbours 2 W at 2.30–2.34 Å
W ×1 at 0.5021 0.8315 0.3585; neighbours 2 W at 2.24–2.43 Å, 1 O at 2.38 Å
O ×1 at 0.6411 0.3533 0.7121; neighbours 1 Si at 1.63 Å, 1 Al at 1.73 Å, 2 K at 2.71 Å
O ×1 at 0.0238 0.6133 0.3581; neighbours 1 Si at 1.62 Å, 1 Al at 1.73 Å, 2 K at 2.77–3.02 Å
O ×1 at 0.3170 0.6601 0.3221; neighbours 1 Si at 1.66 Å, 1 Al at 1.77 Å, 1 W at 2.38 Å, 1 K at 2.83 Å
O ×1 at 0.6270 0.6417 0.6885; neighbours 1 Si at 1.66 Å, 1 Al at 1.79 Å, 1 W at 2.24 Å, 1 K at 3.02 Å
O ×1 at 0.1479 0.8216 0.4876; neighbours 1 Si at 1.61 Å, 1 Al at 1.72 Å, 1 K at 2.61 Å
O ×1 at 0.3282 0.9528 0.7054; neighbours 1 Si at 1.67 Å, 1 Al at 1.80 Å, 1 W at 2.32 Å, 1 K at 2.80 Å
O ×1 at 0.5046 0.8379 0.8748; neighbours 1 Si at 1.62 Å, 1 Al at 1.72 Å, 1 W at 2.76 Å, 1 K at 2.78 Å
O ×1 at 0.6748 0.3152 0.0100; neighbours 1 Si at 1.67 Å, 1 Al at 1.79 Å, 1 W at 2.27 Å, 1 K at 2.75 Å
O ×1 at 0.2735 0.3520 0.3689; neighbours 1 Si at 1.60 Å, 1 Al at 1.74 Å, 2 K at 2.83–3.29 Å
O ×1 at 0.8181 0.8026 0.8573; neighbours 1 Si at 1.60 Å, 1 Al at 1.74 Å, 2 K at 2.71–2.86 Å
O ×1 at 0.4774 0.1313 0.8584; neighbours 1 Si at 1.62 Å, 1 Al at 1.72 Å, 2 K at 2.82–2.92 Å
O ×1 at 0.5023 0.4730 0.5022; neighbours 1 Si at 1.60 Å, 1 Al at 1.74 Å, 1 K at 2.60 Å
O ×1 at 0.7939 0.4826 0.5102; neighbours 1 Si at 1.61 Å, 1 Al at 1.76 Å, 2 K at 2.64–2.72 Å
O ×1 at 0.0093 0.9584 0.7095; neighbours 1 Si at 1.59 Å, 1 Al at 1.75 Å, 2 K at 2.78 Å
O ×1 at 0.4967 0.4491 0.1945; neighbours 1 Si at 1.60 Å, 1 Al at 1.75 Å, 2 K at 2.83–3.01 Å
O ×1 at 0.7834 0.4943 0.2084; neighbours 1 Si at 1.63 Å, 1 Al at 1.76 Å, 1 K at 2.73 Å, 1 W at 2.75 Å
O ×1 at 0.2813 0.9709 0.9939; neighbours 1 Si at 1.59 Å, 1 Al at 1.78 Å, 2 K at 2.88–2.99 Å
O ×1 at 0.9856 0.9794 0.9854; neighbours 1 Si at 1.63 Å, 1 Al at 1.83 Å, 1 W at 2.17 Å, 1 K at 2.73 Å
O ×1 at 0.6465 0.5963 0.9956; neighbours 1 Si at 1.62 Å, 1 Al at 1.72 Å, 2 K at 2.96–3.08 Å
O ×1 at 0.7863 0.0997 0.8504; neighbours 1 Si at 1.66 Å, 1 Al at 1.80 Å, 1 W at 2.25 Å, 1 K at 2.65 Å
O ×1 at 0.1254 0.8327 0.2061; neighbours 1 Si at 1.61 Å, 1 Al at 1.76 Å, 2 K at 2.73–2.84 Å
O ×1 at 0.9896 0.2980 0.3711; neighbours 1 Si at 1.67 Å, 1 Al at 1.83 Å, 1 W at 2.23 Å, 1 K at 2.61 Å
O ×1 at 0.1955 0.1297 0.2377; neighbours 1 Si at 1.64 Å, 1 Al at 1.86 Å, 1 W at 2.25 Å, 1 K at 2.68 Å
O ×1 at 0.1674 0.1325 0.5204; neighbours 1 Si at 1.60 Å, 1 Al at 1.75 Å, 2 K at 2.64–2.72 Å
Volume 402.4 Å³ per formula unit, formation energy -47.33 eV per formula unit

---

### KAlSe2
Space group C2/c (No. 15), 64 atoms in the conventional cell
Cell: a = 10.814 Å, b = 10.816 Å, c = 15.279 Å, β = 100.27 °
K ×8 at 0.2845 0.9387 0.3876; neighbours 8 Se at 3.28–3.90 Å
K ×8 at 0.4640 0.6878 0.1107; neighbours 8 Se at 3.26–3.89 Å
Al ×8 at 0.6014 0.3113 0.1619; neighbours 4 Se at 2.37–2.40 Å
Al ×8 at 0.6455 0.0644 0.3385; neighbours 4 Se at 2.37–2.39 Å
Se ×8 at 0.7569 0.1881 0.2505; neighbours 2 Al at 2.37 Å, 4 K at 3.36–3.41 Å
Se ×8 at 0.5461 0.1877 0.4352; neighbours 2 Al at 2.39 Å, 4 K at 3.26–3.90 Å
Se ×4 at 0.5000 0.9312 0.2500; neighbours 2 Al at 2.37 Å, 4 K at 3.36–3.41 Å
Se ×8 at 0.2045 0.9375 0.0679; neighbours 2 Al at 2.39 Å, 4 K at 3.29–3.89 Å
Se ×4 at 0.5000 0.4447 0.2500; neighbours 2 Al at 2.37 Å, 4 K at 3.36–3.40 Å
Volume 109.9 Å³ per formula unit, formation energy -5.49 eV per formula unit

---

### KAlSi2
Space group I4_1/acd (No. 142), 64 atoms in the conventional cell, origin choice 2
Cell: a = 11.107 Å, c = 11.140 Å
K ×16 at 0.6232 0.1268 0.3750; neighbours 10 Si at 3.24–3.70 Å, 5 Al at 3.25–3.67 Å, 5 K at 3.87–4.81 Å
Al ×16 at 0.8338 0.9162 0.3750; neighbours 4 Si at 2.58 Å, 5 K at 3.25–3.67 Å
Si ×32 at 0.9154 0.1304 0.3367; neighbours 2 Si at 2.45 Å, 2 Al at 2.58 Å, 5 K at 3.24–3.70 Å
Volume 85.9 Å³ per formula unit, formation energy -0.03 eV per formula unit

---

### KAlTe2
Space group I4/mcm (No. 140), 16 atoms in the conventional cell
Cell: a = 8.486 Å, c = 6.901 Å
K ×4 at 0.0000 0.0000 0.7500; neighbours 2 K at 3.45 Å, 8 Te at 3.61 Å
Al ×4 at 0.0000 0.5000 0.2500; neighbours 4 Te at 2.63 Å
Te ×8 at 0.1657 0.3343 0.5000; neighbours 2 Al at 2.63 Å, 4 K at 3.61 Å
Volume 124.2 Å³ per formula unit, formation energy -3.86 eV per formula unit
Same arrangement of atoms: NaInTe2, NaGaTe2, NaAlTe2, TlGaTe2

---

### KAlTe2
Space group C2/c (No. 15), 64 atoms in the conventional cell
Cell: a = 11.727 Å, b = 11.730 Å, c = 16.356 Å, β = 100.30 °
K ×8 at 0.4655 0.6864 0.1110; neighbours 8 Te at 3.47–4.23 Å, 3 K at 4.14–4.47 Å
K ×8 at 0.7171 0.9374 0.1169; neighbours 8 Te at 3.53–4.25 Å, 2 K at 4.14–4.16 Å
Al ×8 at 0.3988 0.3110 0.3396; neighbours 4 Te at 2.59–2.62 Å
Al ×8 at 0.3540 0.0637 0.1609; neighbours 4 Te at 2.59–2.61 Å
Te ×8 at 0.4523 0.8127 0.5611; neighbours 2 Al at 2.60 Å, 4 K at 3.47–4.25 Å
Te ×8 at 0.2403 0.8126 0.7503; neighbours 2 Al at 2.59 Å, 4 K at 3.60–3.64 Å
Te ×8 at 0.7967 0.0621 0.9365; neighbours 2 Al at 2.61 Å, 4 K at 3.49–4.23 Å
Te ×4 at 0.5000 0.5531 0.7500; neighbours 2 Al at 2.59 Å, 4 K at 3.59–3.63 Å
Te ×4 at 0.5000 0.0726 0.7500; neighbours 2 Al at 2.59 Å, 4 K at 3.60–3.64 Å
Volume 138.3 Å³ per formula unit, formation energy -3.83 eV per formula unit

---

### LaAl4
Space group I4/mmm (No. 139), 10 atoms in the conventional cell
Cell: a = 4.336 Å, c = 11.140 Å
La ×2 at 0.0000 0.0000 0.0000; neighbours 16 Al at 3.32–3.53 Å, 4 La at 4.34 Å
Al ×4 at 0.5000 0.5000 0.1149; neighbours 5 Al at 2.56–2.64 Å, 4 La at 3.32 Å
Al ×4 at 0.5000 0.0000 0.2500; neighbours 4 Al at 2.64 Å, 4 La at 3.53 Å
Volume 104.7 Å³ per formula unit, formation energy -1.92 eV per formula unit
Same arrangement of atoms: SrAl4, CaAl4, EuAl4, BaAl4